Mixtures of solids and their lowest-energy products at 0 K (computed, machine-learned potential)

2 RbCl + NdCl3 -> Rb2NdCl5   −0.48 ± 0.06 eV
3 CoF2 + 2 Dy -> 3 Co + 2 DyF3   −14.30 ± 0.2 eV
GaBr3 + PBr5: no products of lower energy found

* * *

ZrF4 + SnF2: no products of lower energy found
4 Cs2O + 4 MoO2 → 2 Cs + Mo + 3 Cs2MoO4   -8.84 ± 0.5 eV
TlBr + 2 SrBr2 → TlSr2Br5   -0.13 ± 0.06 eV
RbBr + Ce: no products of lower energy found
3 SnSe2 + 4 Gd → 3 Sn + 2 Gd2Se3   -17.75 ± 0.5 eV
InF3 + Cd: no products of lower energy found
2 AsBr3 + 3 SnBr2 → 2 As + 3 SnBr4   -0.15 ± 0.3 eV
PF5 + CF4: no products of lower energy found
EuS + ZrS2 → EuZrS3   -0.14 ± 0.11 eV
2 Tl2S + 3 Rh → 2 Tl + Tl2Rh3S2   -1.20 ± 0.3 eV

* * *

4 CeI3 + 3 Nd = Ce + 3 CeNdI4   -0.70 ± 0.4 eV
9 PbO + Tc2O7 = 3 Pb3O4 + 2 TcO2   -0.76 ± 0.4 eV
MnCl2 + RbCl = RbMnCl3   -0.26 ± 0.04 eV
LiF + UF6: no products of lower energy found
CrF3 + Al = Cr + AlF3   -3.80 ± 0.1 eV
EuSe + CdSe: no products of lower energy found
WSe2 + 2 Zn = W + 2 ZnSe   -1.79 ± 0.19 eV
9 RuF4 + 12 Co = 5 Ru + 12 CoF2 + 4 RuF3   -36.02 ± 0.8 eV
AsCl5 + 5 K = As + 5 KCl   -19.10 ± 0.2 eV
AsI3 + GeI4: no products of lower energy found